Crystal structures of Pb2VN3 (computed, machine-learned potential, ±7 meV/atom)

1) Cmc2_1, 105.3 Å³ per formula unit, energy above the lowest 0 meV/atom; a = 14.439 Å, b = 5.627 Å, c = 5.185 Å
   V (0.500, 0.178, 0.986): 4 N at 1.75–1.90 Å
   Pb (0.646, 0.716, 0.964): 4 N at 2.29–2.97 Å
   N (0.602, 0.672, 0.405): 1 V at 1.75 Å, 3 Pb at 2.29–2.97 Å
   N (0.000, 0.635, 0.348): 2 V at 1.89 Å, 2 Pb at 2.34 Å

2) P2_1/c, 107.5 Å³ per formula unit, energy above the lowest 9 meV/atom; a = 7.512 Å, b = 11.316 Å, c = 5.264 Å, β = 106.0 °
   V (0.009, 0.160, 0.320): 4 N at 1.74–1.91 Å
   Pb (0.712, 0.385, 0.097): 4 N at 2.30–2.99 Å
   Pb (0.293, 0.397, 0.415): 4 N at 2.28–3.07 Å
   N (0.205, 0.079, 0.311): 1 V at 1.74 Å, 3 Pb at 2.30–3.07 Å
   N (0.797, 0.088, 0.184): 1 V at 1.76 Å, 3 Pb at 2.28–2.99 Å
   N (0.014, 0.314, 0.175): 2 V at 1.88–1.91 Å, 2 Pb at 2.33 Å

---

Crystal structures of Pb2YSbO6 (±1.5 kcal/mol)

A) C2/c, 141.8 Å³ per formula unit, energy above the lowest 0.0 kcal/mol
   Y: 6 O at 2.20–2.28 Å
   Sb: 6 O at 1.98 Å
   Pb: 7 O at 2.41–3.09 Å
   O: 1 Sb at 1.99 Å, 1 Y at 2.24 Å, 2 Pb at 2.45–2.66 Å
   O: 1 Sb at 1.98 Å, 1 Y at 2.28 Å, 2 Pb at 2.41–2.86 Å
   O: 1 Sb at 1.98 Å, 1 Y at 2.20 Å, 3 Pb at 2.44–3.09 Å

B) C2/m, 140.7 Å³ per formula unit, energy above the lowest 2.8 kcal/mol
   Y: 6 O at 2.21–2.24 Å
   Sb: 6 O at 1.96–1.99 Å
   Pb: 7 O at 2.54–2.96 Å
   O: 1 Sb at 1.99 Å, 1 Y at 2.24 Å, 2 Pb at 2.54–2.59 Å
   O: 1 Sb at 1.96 Å, 1 Y at 2.21 Å, 3 Pb at 2.69–2.96 Å

---

Crystal structures of Pb2ZrTiO6 (±7 meV/atom)

a) Cm, 135.3 Å³ per formula unit, relative energy 10 meV/atom; a = 5.879 Å, b = 5.760 Å, c = 7.990 Å, β = 90.5 °
   Zr (0.959, 0.500, 0.267): 6 O at 2.01–2.17 Å
   Ti (0.980, 0.500, 0.767): 6 O at 1.85–2.30 Å
   Pb (0.511, 0.500, 0.989): 9 O at 2.37–2.98 Å
   Pb (0.512, 0.500, 0.511): 9 O at 2.38–3.05 Å
   O (0.180, 0.235, 0.285): 2 Zr at 2.01–2.13 Å, 3 Pb at 2.47–3.05 Å
   O (0.173, 0.247, 0.777): 2 Ti at 1.85–2.30 Å, 3 Pb at 2.42–2.98 Å
   O (0.913, 0.500, 0.010): 1 Ti at 1.98 Å, 1 Zr at 2.06 Å, 3 Pb at 2.37–2.94 Å
   O (0.916, 0.500, 0.536): 1 Ti at 1.88 Å, 1 Zr at 2.17 Å, 3 Pb at 2.38–2.94 Å
b) P4mm, 135.0 Å³ per formula unit, relative energy 0 meV/atom; a = 5.640 Å, c = 4.244 Å
   Zr (0.000, 0.000, 0.555): 6 O at 1.97–2.27 Å
   Ti (0.500, 0.500, 0.542): 6 O at 1.74–2.50 Å
   Pb (0.000, 0.500, 0.989): 8 O at 2.50–2.88 Å
   O (0.258, 0.742, 0.635): 1 Ti at 1.97 Å, 1 Zr at 2.09 Å, 2 Pb at 2.50 Å
   O (0.500, 0.500, 0.132): 2 Ti at 1.74–2.50 Å, 4 Pb at 2.88 Å
   O (0.000, 0.000, 0.090): 2 Zr at 1.97–2.27 Å, 4 Pb at 2.85 Å
c) R3m, 132.8 Å³ per formula unit, relative energy 8 meV/atom; a = 5.703 Å, c = 14.138 Å
   Zr (0.667, 0.333, 0.321): 6 O at 2.01–2.19 Å
   Ti (0.333, 0.667, 0.154): 6 O at 1.89–2.06 Å
   Pb (0.000, 0.000, 0.219): 9 O at 2.46–2.89 Å
   Pb (0.667, 0.333, 0.050): 9 O at 2.42–2.91 Å
   O (0.166, 0.834, 0.090): 1 Ti at 1.89 Å, 1 Zr at 2.19 Å, 3 Pb at 2.46–2.91 Å
   O (0.489, 0.511, 0.251): 1 Zr at 2.01 Å, 1 Ti at 2.06 Å, 3 Pb at 2.42–2.89 Å

---

Crystal structures of Pb3Bi2S6

1) Cmcm, 277.8 Å³ per formula unit, relative energy 7 meV/atom
   Bi: 6 S at 2.67–2.94 Å
   Pb: 6 to 8 S at 2.72–3.36 Å
   S: 2 Bi at 2.67–2.94 Å, 2 to 4 Pb at 2.72–3.36 Å
2) C2/m, 282.7 Å³ per formula unit, relative energy 0 meV/atom
   Bi: 6 S at 2.62–3.10 Å
   Pb: 6 to 7 S at 2.75–3.31 Å
   S: 1 to 4 Bi at 2.62–3.10 Å, 2 to 4 Pb at 2.75–3.31 Å